## Polymorphs of CaY5Mo2O12 (calculated, from a machine-learned potential, ±7 meV/atom)

a) P1, 278.5 Å³ per formula unit, energy above the lowest 155 meV/atom; a = 5.753 Å, b = 6.447 Å, c = 9.084 Å, α = 110.3 °, β = 90.4 °, γ = 116.1 °
   Ca: 6 O at 2.23–2.42 Å
   Y: 5 to 7 O at 2.15–2.66 Å
   Mo: 6 O at 1.91–2.21 Å, 1 Mo at 2.62 Å
   O: 0 to 2 Mo at 1.91–2.21 Å, 0 to 4 Y at 2.15–2.66 Å, 0 to 1 Ca at 2.23–2.42 Å
b) C2, 258.6 Å³ per formula unit, energy above the lowest 0 meV/atom; a = 12.466 Å, b = 5.843 Å, c = 7.425 Å, β = 107.0 °
   Ca: 6 O at 2.25–2.29 Å
   Y: 6 to 7 O at 2.16–2.52 Å
   Mo: 6 O at 1.96–2.22 Å, 1 Mo at 2.44 Å
   O: 0 to 2 Mo at 1.96–2.22 Å, 0 to 1 Ca at 2.25–2.29 Å, 1 to 4 Y at 2.16–2.52 Å
c) P1, 261.0 Å³ per formula unit, energy above the lowest 92 meV/atom; a = 5.741 Å, b = 6.942 Å, c = 7.549 Å, α = 73.5 °, β = 89.9 °, γ = 65.8 °
   Ca: 7 O at 2.16–2.58 Å
   Y: 6 to 7 O at 2.15–2.59 Å
   Mo: 6 O at 1.92–2.16 Å, 1 Mo at 2.44 Å
   O: 0 to 2 Mo at 1.92–2.16 Å, 1 to 4 Y at 2.15–2.59 Å, 0 to 1 Ca at 2.16–2.58 Å
d) P1, 259.5 Å³ per formula unit, energy above the lowest 65 meV/atom; a = 5.762 Å, b = 6.828 Å, c = 7.590 Å, α = 105.3 °, β = 90.3 °, γ = 114.7 °
   Ca: 7 O at 2.19–2.42 Å
   Y: 6 to 7 O at 2.15–2.61 Å
   Mo: 6 O at 1.93–2.18 Å, 1 Mo at 2.46 Å
   O: 0 to 2 Mo at 1.93–2.18 Å, 1 to 4 Y at 2.15–2.61 Å, 0 to 1 Ca at 2.19–2.42 Å